Crystal structures (calculated, from a machine-learned potential, ±1.2 kcal/mol per atom)

### KPtO3
Space group R3m (No. 160), 15 atoms in the conventional cell
Cell: a = 5.565 Å, c = 6.890 Å
K ×3; neighbours 12 O at 2.66–2.94 Å
Pt ×3; neighbours 6 O at 1.93–2.06 Å
O ×9; neighbours 2 Pt at 1.93–2.06 Å, 4 K at 2.66–2.94 Å
Volume 61.6 Å³ per formula unit, formation energy -69 kcal/mol
Same arrangement of atoms: RbPdO3, NaNiO3, RbNbO3, SrMnO3

---

### Ti5Fe4Sb4
Space group Cm (No. 8), 26 atoms in the conventional cell
Cell: a = 7.941 Å, b = 4.289 Å, c = 13.243 Å, β = 92.66 °
Ti ×2; neighbours 4 Fe at 2.65–2.75 Å, 4 Sb at 2.78–2.80 Å, 3 Ti at 3.02–3.24 Å
Ti ×2; neighbours 4 Fe at 2.35–3.24 Å, 4 Sb at 2.71–3.26 Å, 3 Ti at 3.15–3.23 Å
Ti ×2; neighbours 6 Fe at 2.47–3.42 Å, 4 Sb at 2.76–2.81 Å, 4 Ti at 3.24–3.53 Å
Ti ×2; neighbours 4 Fe at 2.51–3.15 Å, 4 Sb at 2.71–2.78 Å, 4 Ti at 3.15–3.24 Å
Ti ×2; neighbours 4 Fe at 2.54–2.76 Å, 4 Sb at 2.76–2.84 Å, 6 Ti at 3.02–3.53 Å
Fe ×2; neighbours 7 Ti at 2.63–2.92 Å, 6 Sb at 3.07–3.51 Å
Fe ×2; neighbours 5 Ti at 2.47–3.15 Å, 1 Fe at 2.58 Å, 5 Sb at 2.81–3.25 Å
Fe ×2; neighbours 6 Ti at 2.35–3.42 Å, 1 Fe at 2.58 Å, 3 Sb at 2.60–2.62 Å
Fe ×2; neighbours 4 Ti at 2.65–3.24 Å, 6 Sb at 2.66–3.10 Å
Sb ×2; neighbours 5 Ti at 2.78–3.26 Å, 6 Fe at 2.94–3.51 Å
Sb ×2; neighbours 3 Fe at 2.66–2.75 Å, 4 Ti at 2.71–2.76 Å
Sb ×2; neighbours 7 Ti at 2.76–2.81 Å, 6 Fe at 2.81–3.28 Å
Sb ×2; neighbours 5 Fe at 2.60–2.81 Å, 4 Ti at 2.71–2.78 Å
Volume 225.3 Å³ per formula unit, formation energy -40 kcal/mol

---

### RbNaMg6O7
Space group P4mm (No. 99), 15 atoms in the conventional cell
Cell: a = 4.576 Å, c = 8.080 Å
Rb ×1; neighbours 9 O at 2.37–3.49 Å
Na ×1; neighbours 5 O at 2.06–2.30 Å
Mg ×1; neighbours 6 O at 1.99–2.29 Å
Mg ×1; neighbours 6 O at 1.98–2.29 Å
Mg ×2; neighbours 4 O at 1.88–2.29 Å
Mg ×2; neighbours 6 O at 2.03–2.29 Å
O ×1; neighbours 1 Na at 2.06 Å, 4 Mg at 2.29 Å, 1 Rb at 2.54 Å
O ×1; neighbours 6 Mg at 2.05–2.29 Å, 4 Rb at 3.49 Å
O ×1; neighbours 6 Mg at 1.98–2.29 Å
O ×2; neighbours 4 Mg at 1.88–2.29 Å, 2 Na at 2.30 Å
O ×2; neighbours 4 Mg at 1.96–2.29 Å, 2 Rb at 2.37 Å
Volume 169.2 Å³ per formula unit, formation energy -769 kcal/mol

---

### Tb5Tl3
Space group I4/mcm (No. 140), 32 atoms in the conventional cell
Cell: a = 8.044 Å, c = 14.030 Å
Tb ×4; neighbours 6 Tl at 3.13–3.51 Å, 8 Tb at 3.69 Å
Tb ×16; neighbours 5 Tl at 3.15–3.31 Å, 11 Tb at 3.40–4.27 Å
Tl ×4; neighbours 10 Tb at 3.31–3.51 Å
Tl ×8; neighbours 1 Tl at 3.05 Å, 8 Tb at 3.13–3.21 Å
Volume 227.0 Å³ per formula unit, formation energy -87 kcal/mol
Same arrangement of atoms: Ta5Ga3, Ce5Si3, Dy5Tl3, Sm5Ga3

---

### Nd4Br9
Space group Pc (No. 7), 52 atoms in the conventional cell
Cell: a = 7.650 Å, b = 7.056 Å, c = 29.788 Å, β = 91.93 °
Nd ×2; neighbours 7 Br at 3.02–3.16 Å
Nd ×2; neighbours 7 Br at 3.02–3.16 Å
Nd ×2; neighbours 8 Br at 3.00–3.28 Å
Nd ×2; neighbours 7 Br at 3.02–3.16 Å
Nd ×2; neighbours 7 Br at 3.02–3.17 Å
Nd ×2; neighbours 8 Br at 3.00–3.26 Å
Nd ×2; neighbours 8 Br at 3.00–3.28 Å
Nd ×2; neighbours 8 Br at 3.00–3.27 Å
Br ×2; neighbours 3 Nd at 3.03–3.06 Å
Br ×2; neighbours 4 Nd at 3.11–3.20 Å
Br ×2; neighbours 3 Nd at 3.02–3.07 Å
Br ×2; neighbours 4 Nd at 3.08–3.13 Å
Br ×2; neighbours 4 Nd at 3.08–3.13 Å
Br ×2; neighbours 4 Nd at 3.11–3.20 Å
Br ×2; neighbours 3 Nd at 3.00–3.26 Å
Br ×2; neighbours 3 Nd at 3.00–3.27 Å
Br ×2; neighbours 3 Nd at 3.00–3.28 Å
Br ×2; neighbours 3 Nd at 3.02–3.08 Å
Br ×2; neighbours 4 Nd at 3.10–3.21 Å
Br ×2; neighbours 3 Nd at 3.03–3.06 Å
Br ×2; neighbours 3 Nd at 3.00–3.28 Å
Br ×2; neighbours 3 Nd at 3.02–3.07 Å
Br ×2; neighbours 3 Nd at 3.02–3.08 Å
Br ×2; neighbours 3 Nd at 3.03–3.07 Å
Br ×2; neighbours 3 Nd at 3.02–3.07 Å
Br ×2; neighbours 4 Nd at 3.11–3.21 Å
Volume 401.7 Å³ per formula unit, formation energy -620 kcal/mol

---

### Yb3Ge5
Space group P-62m (No. 189), 8 atoms in the conventional cell
Cell: a = 6.817 Å, c = 4.208 Å
Yb ×3; neighbours 10 Ge at 3.03–3.35 Å, 8 Yb at 3.80–4.22 Å
Ge ×2; neighbours 3 Ge at 2.56 Å, 6 Yb at 3.04 Å
Ge ×3; neighbours 2 Ge at 2.56 Å, 6 Yb at 3.03–3.35 Å
Volume 169.4 Å³ per formula unit, formation energy -109 kcal/mol
Same arrangement of atoms: Yb3Si5